Mixtures of solids and their lowest-energy products at 0 K (calculated)

GeCl4 + SbCl5: no products of lower energy found
Hg2I2 + MgI2: no products of lower energy found


ZrTe2 + Ho2Te3: no products of lower energy found
Sb2Te3 + Tl2Te → 2 TlSbTe2   -18 ± 20 kJ/mol
Be3N2 + Mg: no products of lower energy found
Al2Te3 + 2 Nd → 2 Al + Nd2Te3   -558 ± 30 kJ/mol